# Crystal structures (computed, from a machine-learned potential, ±5 kJ/mol per atom)

### BaAlGeF
Space group P4/nmm (No. 129), 8 atoms in the conventional cell, origin choice 2
Cell: a = 4.204 Å, c = 9.816 Å
Ba ×2 at 0.2500 0.2500 0.8417; neighbours 4 F at 2.61 Å, 4 Ge at 3.48 Å, 4 Al at 3.96 Å
Al ×2 at 0.2500 0.7500 0.5000; neighbours 4 Ge at 2.61 Å, 4 Al at 2.97 Å, 4 Ba at 3.96 Å
Ge ×2 at 0.2500 0.2500 0.3426; neighbours 4 Al at 2.61 Å, 4 Ba at 3.48 Å
F ×2 at 0.2500 0.7500 0.0000; neighbours 4 Ba at 2.61 Å
Volume 86.7 Å³ per formula unit, formation energy -726 kJ/mol

### SrCoEuO4
Space group I4mm (No. 107), 14 atoms in the conventional cell
Cell: a = 3.730 Å, c = 12.007 Å
Sr ×2 at 0.5000 0.5000 0.8576; neighbours 9 O at 2.39–2.66 Å
Eu ×2 at 0.0000 0.0000 0.6375; neighbours 9 O at 2.30–2.65 Å
Co ×2 at 0.0000 0.0000 0.9948; neighbours 6 O at 1.88–1.98 Å
O ×2 at 0.5000 0.5000 0.6586; neighbours 1 Co at 1.97 Å, 1 Sr at 2.39 Å, 4 Eu at 2.65 Å
O ×2 at 0.0000 0.0000 0.8295; neighbours 1 Co at 1.98 Å, 1 Eu at 2.30 Å, 4 Sr at 2.66 Å
O ×4 at 0.5000 0.0000 0.5110; neighbours 2 Co at 1.88 Å, 2 Eu at 2.41 Å, 2 Sr at 2.62 Å
Volume 83.5 Å³ per formula unit, formation energy -1754 kJ/mol

### CuN2Cl4
Space group P1 (No. 1), 14 atoms in the conventional cell
Cell: a = 6.161 Å, b = 7.324 Å, c = 7.562 Å, α = 87.55 °, β = 89.79 °, γ = 86.35 °
Cu ×1 at 0.0076 0.9690 0.1142; neighbours 4 Cl at 2.11–2.17 Å
Cu ×1 at 0.4987 0.0601 0.3883; neighbours 4 Cl at 2.12–2.17 Å
N ×1 at 0.5618 0.5619 0.9166; neighbours 1 N at 1.10 Å
N ×1 at 0.0371 0.5231 0.5735; neighbours 1 N at 1.10 Å
N ×1 at 0.4480 0.4693 0.8624; neighbours 1 N at 1.10 Å
N ×1 at 0.9188 0.4197 0.6023; neighbours 1 N at 1.10 Å
Cl ×1 at 0.9853 0.2426 0.0122; neighbours 1 Cu at 2.11 Å
Cl ×1 at 0.4753 0.3447 0.3245; neighbours 1 Cu at 2.12 Å
Cl ×1 at 0.0330 0.6733 0.1542; neighbours 1 Cu at 2.17 Å
Cl ×1 at 0.5158 0.7881 0.5151; neighbours 1 Cu at 2.17 Å
Cl ×1 at 0.9988 0.0380 0.3849; neighbours 1 Cu at 2.13 Å
Cl ×1 at 0.0190 0.8476 0.8599; neighbours 1 Cu at 2.15 Å
Cl ×1 at 0.4946 0.0856 0.6705; neighbours 1 Cu at 2.15 Å
Cl ×1 at 0.5061 0.9770 0.1216; neighbours 1 Cu at 2.13 Å
Volume 170.1 Å³ per formula unit, formation energy -81 kJ/mol

### LiEuF2
Space group P1 (No. 1), 16 atoms in the conventional cell
Cell: a = 6.593 Å, b = 6.967 Å, c = 7.642 Å, α = 69.89 °, β = 74.14 °, γ = 69.77 °
Li ×1 at 0.2358 0.1003 0.6236; neighbours 4 F at 1.86–1.95 Å
Li ×1 at 0.3579 0.7321 0.8420; neighbours 3 F at 1.84–2.06 Å
Li ×1 at 0.5133 0.3176 0.2391; neighbours 2 F at 1.79–1.82 Å
Li ×1 at 0.9554 0.9004 0.1666; neighbours 2 F at 1.81 Å
Eu ×1 at 0.6410 0.2152 0.7670; neighbours 4 F at 2.34–2.59 Å
Eu ×1 at 0.8850 0.6879 0.6409; neighbours 6 F at 2.44–2.57 Å
Eu ×1 at 0.9937 0.3557 0.2521; neighbours 5 F at 2.45–2.54 Å
Eu ×1 at 0.4229 0.7763 0.3661; neighbours 6 F at 2.43–2.61 Å
F ×1 at 0.9801 0.3228 0.5960; neighbours 1 Li at 1.86 Å, 3 Eu at 2.48–2.54 Å
F ×1 at 0.5536 0.5876 0.6759; neighbours 1 Li at 1.84 Å, 3 Eu at 2.34–2.50 Å
F ×1 at 0.0158 0.9683 0.3512; neighbours 1 Li at 1.81 Å, 3 Eu at 2.50–2.57 Å
F ×1 at 0.5214 0.9616 0.7030; neighbours 2 Li at 1.95–2.06 Å, 2 Eu at 2.40–2.54 Å
F ×1 at 0.3406 0.1457 0.3637; neighbours 2 Li at 1.79–1.87 Å, 2 Eu at 2.43 Å
F ×1 at 0.1560 0.8497 0.6724; neighbours 2 Li at 1.88 Å, 2 Eu at 2.52–2.61 Å
F ×1 at 0.8177 0.7044 0.3277; neighbours 1 Li at 1.82 Å, 3 Eu at 2.43–2.51 Å
F ×1 at 0.6097 0.3743 0.4126; neighbours 1 Li at 1.82 Å, 3 Eu at 2.47–2.59 Å
Volume 76.1 Å³ per formula unit, formation energy -1145 kJ/mol

### ErNiGe2
Space group Cmcm (No. 63), 16 atoms in the conventional cell
Cell: a = 4.000 Å, b = 16.882 Å, c = 4.044 Å
Er ×4 at 0.0000 0.6079 0.7500; neighbours 10 Ge at 3.06–3.22 Å, 5 Ni at 3.07–3.65 Å, 6 Er at 4.00–4.17 Å
Ni ×4 at 0.0000 0.8242 0.7500; neighbours 5 Ge at 2.27–2.37 Å, 5 Er at 3.07–3.65 Å
Ge ×4 at 0.0000 0.9585 0.7500; neighbours 1 Ni at 2.27 Å, 2 Ge at 2.46 Å, 6 Er at 3.06–3.22 Å
Ge ×4 at 0.5000 0.7492 0.7500; neighbours 4 Ni at 2.37 Å, 4 Ge at 2.84 Å, 4 Er at 3.11–3.15 Å
Volume 68.3 Å³ per formula unit, formation energy -292 kJ/mol

### Rb2Mn3S4
Space group Ibam (No. 72), 36 atoms in the conventional cell
Cell: a = 5.875 Å, b = 11.212 Å, c = 13.618 Å
Rb ×8 at 0.2649 0.6198 0.5000; neighbours 8 S at 3.41–3.62 Å
Mn ×4 at 0.0000 0.5000 0.7500; neighbours 4 S at 2.43 Å
Mn ×8 at 0.5000 0.7281 0.7500; neighbours 4 S at 2.41–2.47 Å
S ×16 at 0.7790 0.3666 0.1466; neighbours 3 Mn at 2.41–2.47 Å, 4 Rb at 3.41–3.62 Å
Volume 224.2 Å³ per formula unit, formation energy -1123 kJ/mol

### Mg5Si6
Space group P1 (No. 1), 22 atoms in the conventional cell
Cell: a = 5.400 Å, b = 5.592 Å, c = 13.387 Å, α = 89.66 °, β = 82.93 °, γ = 83.27 °
Mg ×1 at 0.8875 0.0505 0.9812; neighbours 7 Si at 2.80–3.15 Å, 6 Mg at 3.04–3.52 Å
Mg ×1 at 0.4079 0.8161 0.6844; neighbours 7 Si at 2.76–2.91 Å, 4 Mg at 2.97–3.17 Å
Mg ×1 at 0.9424 0.5574 0.3820; neighbours 7 Si at 2.77–3.00 Å, 4 Mg at 3.06–3.42 Å
Mg ×1 at 0.0820 0.1272 0.5552; neighbours 7 Si at 2.82–3.06 Å, 5 Mg at 2.96–3.42 Å
Mg ×1 at 0.7168 0.4077 0.7995; neighbours 8 Si at 2.71–3.12 Å, 4 Mg at 3.03–3.29 Å
Mg ×1 at 0.8156 0.3451 0.1753; neighbours 7 Si at 2.72–2.99 Å, 4 Mg at 3.04–3.49 Å
Mg ×1 at 0.4100 0.1891 0.3417; neighbours 6 Si at 2.75–3.05 Å, 4 Mg at 3.06–3.44 Å
Mg ×1 at 0.9385 0.6415 0.6096; neighbours 5 Si at 2.70–3.12 Å, 6 Mg at 2.96–3.10 Å
Mg ×1 at 0.3357 0.4099 0.9994; neighbours 5 Si at 2.63–2.87 Å, 6 Mg at 3.11–3.49 Å
Mg ×1 at 0.4166 0.9217 0.1107; neighbours 6 Si at 2.74–3.12 Å, 5 Mg at 3.05–3.52 Å
Si ×1 at 0.8119 0.5539 0.9881; neighbours 1 Si at 2.44 Å, 7 Mg at 2.76–3.10 Å
Si ×1 at 0.1200 0.6729 0.8536; neighbours 4 Si at 2.38–2.55 Å, 4 Mg at 2.73–2.94 Å
Si ×1 at 0.3711 0.6486 0.4823; neighbours 3 Si at 2.46–2.56 Å, 4 Mg at 2.72–3.04 Å
Si ×1 at 0.6410 0.9694 0.4997; neighbours 3 Si at 2.40–2.47 Å, 6 Mg at 2.79–3.05 Å
Si ×1 at 0.2647 0.5059 0.1936; neighbours 2 Si at 2.37–2.59 Å, 6 Mg at 2.63–2.99 Å
Si ×1 at 0.4009 0.9983 0.8801; neighbours 3 Si at 2.48–2.59 Å, 6 Mg at 2.77–3.14 Å
Si ×1 at 0.5555 0.3455 0.5941; neighbours 3 Si at 2.43–2.52 Å, 5 Mg at 2.82–3.06 Å
Si ×1 at 0.5076 0.7063 0.2945; neighbours 3 Si at 2.37–2.56 Å, 5 Mg at 2.75–3.05 Å
Si ×1 at 0.9205 0.0705 0.3560; neighbours 2 Si at 2.40–2.46 Å, 6 Mg at 2.77–2.94 Å
Si ×1 at 0.2440 0.2980 0.7471; neighbours 3 Si at 2.52–2.59 Å, 5 Mg at 2.83–3.12 Å
Si ×1 at 0.8140 0.9239 0.7750; neighbours 2 Si at 2.38–2.48 Å, 5 Mg at 2.70–3.00 Å
Si ×1 at 0.8956 0.8477 0.2007; neighbours 3 Si at 2.46–2.59 Å, 6 Mg at 2.79–3.15 Å
Volume 199.2 Å³ per formula unit, formation energy 132 kJ/mol

### C3IF2
Space group P2_1/c (No. 14), 24 atoms in the conventional cell
Cell: a = 8.037 Å, b = 6.066 Å, c = 8.730 Å, β = 100.69 °
C ×4 at 0.9719 0.1990 0.5666; neighbours 1 F at 1.33 Å, 2 C at 1.38 Å
C ×4 at 0.8367 0.4258 0.9918; neighbours 1 F at 1.33 Å, 2 C at 1.38 Å
C ×4 at 0.8626 0.8731 0.4241; neighbours 2 C at 1.39 Å, 1 I at 2.07 Å
I ×4 at 0.3397 0.3116 0.6890; neighbours 1 C at 2.07 Å
F ×4 at 0.6804 0.3496 0.9862; neighbours 1 C at 1.33 Å
F ×4 at 0.9399 0.3894 0.6317; neighbours 1 C at 1.33 Å
Volume 104.6 Å³ per formula unit, formation energy -278 kJ/mol


### GaN
Space group P1 (No. 1), 100 atoms in the conventional cell
Cell: a = 10.711 Å, b = 11.167 Å, c = 11.990 Å, α = 93.44 °, β = 91.78 °, γ = 91.25 °
Ga: neighbours 0 to 4 N at 1.86–2.37 Å, 0 to 2 Ga at 2.40–2.48 Å
N: neighbours 0 to 2 N at 1.10–1.48 Å, 0 to 5 Ga at 1.86–2.37 Å
Volume 28.6 Å³ per formula unit, formation energy 23 kJ/mol

### FeSe
Space group P4/nmm (No. 129), 4 atoms in the conventional cell, origin choice 2
Cell: a = 3.802 Å, c = 5.563 Å
Fe ×2 at 0.2500 0.7500 0.0000; neighbours 4 Se at 2.41 Å
Se ×2 at 0.7500 0.7500 0.7331; neighbours 4 Fe at 2.41 Å
Volume 40.2 Å³ per formula unit, formation energy -57 kJ/mol

### LiVF4
Space group C2/c (No. 15), 24 atoms in the conventional cell
Cell: a = 10.637 Å, b = 5.442 Å, c = 4.989 Å, β = 113.03 °
Li ×4 at 0.7500 0.2500 0.5000; neighbours 4 F at 1.91–2.02 Å
V ×4 at 0.5000 0.6712 0.2500; neighbours 6 F at 1.84–2.01 Å
F ×8 at 0.8987 0.8881 0.3217; neighbours 1 Li at 1.91 Å, 2 V at 1.99–2.01 Å
F ×8 at 0.8690 0.3676 0.2954; neighbours 1 V at 1.84 Å, 1 Li at 2.02 Å
Volume 66.4 Å³ per formula unit, formation energy -1805 kJ/mol